# Mixtures of solids and their lowest-energy products at 0 K (computed, machine-learned potential)

TiI4 + NdI3: no products of lower energy found
FeF2 + ZrF4: no products of lower energy found
RhI3 + LiI: no products of lower energy found

---

3 TiI4 + 4 Pm ⟶ 3 Ti + 4 PmI3   -12.86 ± 0.4 eV
ZnO + In: no products of lower energy found
3 P2S3 + ThS2 ⟶ P4S5 + ThP2S6   -0.53 ± 0.4 eV